MgS2 polymorphs (calculated, machine-learned potential, ±7 meV/atom)

A) P6_3/mmc, 60.3 Å³ per formula unit, energy above the lowest 2 meV/atom; a = 3.912 Å, c = 9.106 Å
   Mg (0.000, 0.000, 0.500): 6 S at 2.57 Å
   S (0.667, 0.333, 0.364): 1 S at 2.08 Å, 3 Mg at 2.57 Å
B) R-3m, 60.4 Å³ per formula unit, energy above the lowest 0 meV/atom; a = 3.915 Å, c = 13.651 Å
   Mg (0.000, 0.000, 0.000): 6 S at 2.58 Å
   S (0.333, 0.667, 0.090): 1 S at 2.08 Å, 3 Mg at 2.58 Å


Solid-state reactions, energies at 0 K

MgS + CaI2 → MgI2 + CaS   0.33 ± 0.11 eV
Li2O + MgSe → Li2Se + MgO   −1.34 ± 0.15 eV


MgA2S4 (Pnma), A = Sm, Eu, Dy and Ho (±3 kJ/mol per atom)

MgSm2S4: a 13.616 Å; b 8.022 Å; c 6.541 Å; volume per formula unit 178.6 Å³; A–S distance 2.75 Å; energy of formation -1439 kJ/mol. MgEu2S4: a 13.555 Å; b 7.980 Å; c 6.540 Å; volume per formula unit 176.8 Å³; A–S distance 2.74 Å; energy of formation -1262 kJ/mol. MgDy2S4: a 13.413 Å; b 7.858 Å; c 6.467 Å; volume per formula unit 170.4 Å³; A–S distance 2.69 Å; energy of formation -1469 kJ/mol. MgHo2S4: a 13.369 Å; b 7.821 Å; c 6.450 Å; volume per formula unit 168.6 Å³; A–S distance 2.68 Å; energy of formation -1473 kJ/mol.